Relaxed crystal structures (calculated, ±0.05 eV/atom)

### MgCrP2O7
Space group C2 (No. 5), 22 atoms in the conventional cell
Cell: a = 7.299 Å, b = 8.017 Å, c = 5.725 Å, β = 120.42 °
Mg ×2 at 0.5000 0.6220 0.5000
Cr ×2 at 0.5000 0.6291 0.0000
P ×4 at 0.6624 0.9672 0.4221
O ×4 at 0.4324 0.7963 0.6964
O ×4 at 0.6974 0.0732 0.2343
O ×4 at 0.8755 0.9605 0.6917
O ×2 at 0.5000 0.0512 0.5000
Volume 144.5 Å³ per formula unit, formation energy -2.482 eV/atom

---

### Mg4Cu
Space group Fd-3m (No. 227), 40 atoms in the conventional cell, origin choice 2
Cell: a = 9.851 Å
Mg ×32 at 0.2670 0.2670 0.7670
Cu ×8 at 0.8750 0.8750 0.3750
Volume 119.5 Å³ per formula unit, formation energy 0.364 eV/atom

---

### SrAl2Cl8
Space group Pbca (No. 61), 88 atoms in the conventional cell
Cell: a = 11.225 Å, b = 19.916 Å, c = 11.365 Å
Sr ×8 at 0.2713 0.3757 0.0080
Al ×8 at 0.0390 0.2627 0.5439
Al ×8 at 0.2864 0.0031 0.2500
Cl ×8 at 0.0839 0.5169 0.3855
Cl ×8 at 0.2968 0.0932 0.7643
Cl ×8 at 0.1626 0.4170 0.7772
Cl ×8 at 0.0108 0.1715 0.8979
Cl ×8 at 0.4118 0.2959 0.8288
Cl ×8 at 0.3574 0.4958 0.5756
Cl ×8 at 0.0107 0.3404 0.0007
Cl ×8 at 0.2214 0.2355 0.0980
Volume 317.6 Å³ per formula unit, formation energy -2.153 eV/atom

---

### CaCu3Ru4O12
Space group Im-3 (No. 204), 40 atoms in the conventional cell
Cell: a = 7.384 Å
Ca ×2 at 0.5000 0.5000 0.5000
Cu ×6 at 0.0000 0.5000 0.0000
Ru ×8 at 0.2500 0.2500 0.2500
O ×24 at 0.5000 0.1930 0.3258
Volume 201.3 Å³ per formula unit, formation energy -1.216 eV/atom
Same arrangement of atoms: Cu3SmFe4O12, CaCu3Ir4O12, CaPd3Ti4O12, CaCu3Ge4O12

---

### Li5Mn2C2P2O14
Space group P-1 (No. 2), 50 atoms in the conventional cell
Cell: a = 4.915 Å, b = 6.524 Å, c = 16.766 Å, α = 95.96 °, β = 92.56 °, γ = 93.89 °
Li ×2 at 0.7493 0.9759 0.8859
Li ×2 at 0.7831 0.4257 0.8905
Li ×2 at 0.2812 0.2678 0.2824
Li ×2 at 0.7430 0.0486 0.3757
Li ×2 at 0.6867 0.5281 0.3633
Mn ×2 at 0.2180 0.7454 0.9278
Mn ×2 at 0.2017 0.7481 0.4239
P ×2 at 0.2788 0.2489 0.9567
P ×2 at 0.2843 0.2565 0.4574
C ×2 at 0.2633 0.7592 0.7688
C ×2 at 0.2763 0.7474 0.2844
O ×2 at 0.0190 0.7412 0.7890
O ×2 at 0.6873 0.2524 0.7868
O ×2 at 0.4623 0.7832 0.8215
O ×2 at 0.1236 0.0492 0.9201
O ×2 at 0.1902 0.4259 0.9110
O ×2 at 0.7800 0.7094 0.9533
O ×2 at 0.5909 0.2247 0.9532
O ×2 at 0.0423 0.7054 0.3164
O ×2 at 0.6762 0.2542 0.3064
O ×2 at 0.4742 0.7882 0.3425
O ×2 at 0.1206 0.0663 0.4152
O ×2 at 0.2963 0.4284 0.4022
O ×2 at 0.8449 0.6731 0.4632
O ×2 at 0.5808 0.2007 0.4765
Volume 266.3 Å³ per formula unit, formation energy -2.274 eV/atom

---

### Ag2SrI4O8
Space group I422 (No. 97), 30 atoms in the conventional cell
Cell: a = 7.700 Å, c = 10.182 Å
Sr ×2 at 0.5000 0.5000 0.5000
Ag ×4 at 0.0000 0.5000 0.0000
I ×8 at 0.2577 0.2423 0.2500
O ×16 at 0.7309 0.0522 0.1452
Volume 301.9 Å³ per formula unit, formation energy -0.626 eV/atom